Crystal structures (computed, from a machine-learned potential, ±5 kJ/mol per atom)

### Nb2CP
Space group P6_3/mmc (No. 194), 8 atoms in the conventional cell
Cell: a = 3.285 Å, c = 11.511 Å
Nb ×4 at 0.3333 0.6667 0.3999; neighbours 3 C at 2.22 Å, 3 P at 2.56 Å, 10 Nb at 2.98–3.45 Å
P ×2 at 0.6667 0.3333 0.2500; neighbours 6 Nb at 2.56 Å
C ×2 at 0.0000 0.0000 0.5000; neighbours 6 Nb at 2.22 Å
Volume 53.8 Å³ per formula unit, formation energy -348 kJ/mol

---

### CaTl
Space group Pm-3m (No. 221), 2 atoms in the conventional cell
Cell: a = 3.822 Å
Ca ×1 at 0.5000 0.5000 0.5000; neighbours 8 Tl at 3.31 Å, 6 Ca at 3.82 Å
Tl ×1 at 0.0000 0.0000 0.0000; neighbours 8 Ca at 3.31 Å
Volume 55.8 Å³ per formula unit, formation energy -103 kJ/mol

---

### Mo2C
Space group P-3m1 (No. 164), 3 atoms in the conventional cell
Cell: a = 3.042 Å, c = 4.640 Å
Mo ×2 at 0.3333 0.6667 0.2485; neighbours 3 C at 2.11 Å, 12 Mo at 2.90–3.04 Å
C ×1 at 0.0000 0.0000 0.5000; neighbours 6 Mo at 2.11 Å
Volume 37.2 Å³ per formula unit, formation energy -22 kJ/mol

---

### MgCo7O12
Space group C2 (No. 5), 40 atoms in the conventional cell
Cell: a = 4.853 Å, b = 8.465 Å, c = 9.407 Å, β = 98.51 °
Mg ×2 at 0.5000 0.4177 0.5000; neighbours 6 O at 1.98–2.06 Å
Co ×2 at 0.0000 0.0910 0.0000; neighbours 6 O at 1.87–1.95 Å
Co ×4 at 0.7427 0.2528 0.7465; neighbours 6 O at 1.94–2.15 Å
Co ×2 at 0.0000 0.2406 0.5000; neighbours 6 O at 1.87–1.94 Å
Co ×2 at 0.0000 0.4272 0.0000; neighbours 6 O at 1.87–1.96 Å
Co ×2 at 0.5000 0.0724 0.5000; neighbours 6 O at 1.84–1.96 Å
Co ×2 at 0.5000 0.2601 0.0000; neighbours 6 O at 1.88–1.94 Å
O ×4 at 0.8505 0.0887 0.6131; neighbours 3 Co at 1.87–1.99 Å, 1 Mg at 2.00 Å
O ×4 at 0.8767 0.2597 0.1046; neighbours 4 Co at 1.87–2.15 Å
O ×4 at 0.8770 0.3990 0.6137; neighbours 3 Co at 1.87–1.96 Å, 1 Mg at 1.98 Å
O ×4 at 0.3577 0.0995 0.1070; neighbours 4 Co at 1.87–2.00 Å
O ×4 at 0.3711 0.2279 0.6100; neighbours 3 Co at 1.84–2.06 Å, 1 Mg at 2.06 Å
O ×4 at 0.3576 0.4199 0.1068; neighbours 4 Co at 1.87–2.08 Å
Volume 191.1 Å³ per formula unit, formation energy -2467 kJ/mol

---

### Gd3Bi2O8
Space group Cm (No. 8), 26 atoms in the conventional cell
Cell: a = 13.043 Å, b = 3.725 Å, c = 9.567 Å, β = 120.59 °
Gd ×2 at 0.1910 0.0000 0.7690; neighbours 6 O at 2.16–2.46 Å
Gd ×2 at 0.0777 0.5000 0.3901; neighbours 7 O at 2.32–2.42 Å
Gd ×2 at 0.5252 0.5000 0.0175; neighbours 7 O at 2.28–2.48 Å
Bi ×2 at 0.9045 0.5000 0.6372; neighbours 6 O at 2.20–2.57 Å
Bi ×2 at 0.8017 0.0000 0.1979; neighbours 6 O at 2.17–2.33 Å
O ×2 at 0.3957 0.0000 0.8743; neighbours 3 Gd at 2.32–2.42 Å, 1 Bi at 2.33 Å
O ×2 at 0.9985 0.0000 0.7575; neighbours 2 Bi at 2.20 Å, 2 Gd at 2.33–2.46 Å
O ×2 at 0.1051 0.5000 0.6540; neighbours 3 Gd at 2.16–2.36 Å, 1 Bi at 2.54 Å
O ×2 at 0.1937 0.0000 0.5217; neighbours 3 Gd at 2.32–2.38 Å, 1 Bi at 2.39 Å
O ×2 at 0.8808 0.5000 0.3536; neighbours 3 Bi at 2.28–2.57 Å, 1 Gd at 2.41 Å
O ×2 at 0.9730 0.0000 0.2118; neighbours 1 Bi at 2.17 Å, 3 Gd at 2.28–2.42 Å
O ×2 at 0.6272 0.0000 0.1838; neighbours 1 Bi at 2.21 Å, 3 Gd at 2.37 Å
O ×2 at 0.7201 0.5000 0.0317; neighbours 2 Bi at 2.33 Å, 2 Gd at 2.34–2.48 Å
Volume 200.1 Å³ per formula unit, formation energy -3272 kJ/mol

---

### Na3MgMn2SbO6
Space group Cm (No. 8), 26 atoms in the conventional cell
Cell: a = 6.529 Å, b = 10.239 Å, c = 5.562 Å, β = 96.65 °
Na ×2 at 0.0912 0.5000 0.4676; neighbours 6 O at 2.27–2.68 Å
Na ×4 at 0.0521 0.2257 0.4790; neighbours 5 O at 2.14–3.01 Å
Mg ×2 at 0.6973 0.5000 0.3902; neighbours 4 O at 1.89–2.01 Å
Mn ×4 at 0.8641 0.3424 0.9433; neighbours 4 O at 1.95–2.29 Å
Sb ×2 at 0.3636 0.5000 0.9442; neighbours 3 O at 1.96–2.02 Å
O ×4 at 0.8259 0.3487 0.2850; neighbours 1 Mg at 1.89 Å, 1 Mn at 1.95 Å, 3 Na at 2.14–2.45 Å
O ×2 at 0.7765 0.5000 0.7363; neighbours 1 Mg at 1.93 Å, 2 Mn at 2.03 Å, 3 Na at 2.68–3.01 Å
O ×2 at 0.3906 0.5000 0.2982; neighbours 1 Sb at 1.96 Å, 1 Mg at 2.01 Å, 3 Na at 2.27–2.69 Å
O ×4 at 0.1815 0.3450 0.8484; neighbours 1 Sb at 2.02 Å, 2 Mn at 2.20–2.29 Å, 2 Na at 2.45–2.66 Å
Volume 184.6 Å³ per formula unit, formation energy -2249 kJ/mol